Isostructural GAu2, G = Ti, Zr and Hf, I4/mmm (No. 139) (computed, ±5 kJ/mol per atom)

| compound | a (Å) | c (Å) | volume per formula unit (Å³) | G–Au distance (Å) | energy of formation (kJ/mol) |
| --- | --- | --- | --- | --- | --- |
| TiAu2 | 3.413 | 8.449 | 49.2 | 2.79 | -131 |
| ZrAu2 | 3.537 | 8.694 | 54.4 | 2.88 | -177 |
| HfAu2 | 3.523 | 8.624 | 53.5 | 2.86 | -172 |

---

Isostructural X3Sn, X = Sc, Ti, Mn, Fe and Co, P6_3/mmc (No. 194) (±1.2 kcal/mol per atom)

| compound | a (Å) | c (Å) | shortest distance from X (Å) | energy of formation (kcal/mol) |
| --- | --- | --- | --- | --- |
| Sc3Sn | 6.382 | 5.082 | 3.13 | -44 |
| Ti3Sn | 5.883 | 4.747 | 2.91 | -33 |
| Mn3Sn | 5.714 | 4.597 | 2.78 | -2 |
| Fe3Sn | 5.420 | 4.333 | 2.50 | 3 |
| Co3Sn | 5.302 | 4.235 | 2.52 | 3 |

---

Isostructural Q3Sn, Q = Y, Zr, Tc and Rh, P6_3/mmc (No. 194) (±0.05 eV per atom)

compound  a (Å)  c (Å)  volume per formula unit (Å³)  shortest distance from Q (Å)  formation energy (eV per formula unit)
Y3Sn      6.834  5.483  110.9                         3.32                          -1.82
Zr3Sn     6.269  5.125  87.2                          3.11                          -1.74
Tc3Sn     5.606  4.553  62.0                          2.78                          0.58
Rh3Sn     5.560  4.444  59.5                          2.72                          -1.19

---

Isostructural L3Sn, L = Mn, Tc and Re, P6_3/mmc (No. 194) (±0.05 eV/atom)

compound  a (Å)  c (Å)  volume per formula unit (Å³)  formation energy from the elements (eV/atom)
Mn3Sn     5.714  4.597  65.0                          -0.022
Tc3Sn     5.606  4.553  62.0                          0.144
Re3Sn     5.643  4.558  62.9                          0.497

---

Isostructural BJ, J = Si, Ge and Sn, P6_3mc (No. 186) (±0.05 eV per atom)

compound	a (Å)	c (Å)	J–B distance (Å)	formation energy from the elements (eV per formula unit)
BSi	3.153	5.842	1.97	0.84
BGe	3.279	5.959	2.03	1.12
BSn	3.627	6.363	2.24	1.48

---

Isostructural XAu, X = La, Ce, Pr, Nd, Sm, Eu and Yb, Pnma (No. 62) (±5 kJ/mol per atom)

compound	a (Å)	b (Å)	c (Å)	formation energy (kJ/mol)
LaAu	7.501	4.823	5.940	-145
CeAu	7.376	4.758	5.926	-146
PrAu	7.339	4.741	5.849	-150
NdAu	7.288	4.722	5.823	-152
SmAu	7.221	4.674	5.785	-156
EuAu	7.776	4.671	6.023	-139
YbAu	7.298	4.575	5.780	-145